# Reaction energies between solids at 0 K (calculated)

2 BaS + ZrTe2 -> 2 BaTe + ZrS2
Formation energies (kcal/mol): BaS -113.1; ZrTe2 -71.0; BaTe -96.9; ZrS2 -120.6.
ΔE = 2×(-96.9) + 1×(-120.6) − 2×(-113.1) − 1×(-71.0) ≈ -17 ± 5 kcal/mol

3 K2Te + 2 LaCl3 -> 6 KCl + La2Te3
Formation energies (kcal/mol): K2Te -82.0; LaCl3 -257.1; KCl -104.4; La2Te3 -210.9.
ΔE = 6×(-104.4) + 1×(-210.9) − 3×(-82.0) − 2×(-257.1) ≈ -77 ± 12 kcal/mol

4 NdF3 + 3 HfCl4 -> 4 NdCl3 + 3 HfF4
Formation energies (kcal/mol): NdF3 -406; HfCl4 -240; NdCl3 -248; HfF4 -464.
ΔE = 4×(-248) + 3×(-464) − 4×(-406) − 3×(-240) = -40 ± 5 kcal/mol

SrTe + ZnSe -> SrSe + ZnTe
Formation energies (kcal/mol): SrTe -93; ZnSe -43; SrSe -110; ZnTe -28.
ΔE = 1×(-110) + 1×(-28) − 1×(-93) − 1×(-43) = -2 ± 3 kcal/mol

2 BaS + HfTe2 -> 2 BaTe + HfS2
Formation energies (kcal/mol): BaS -113; HfTe2 -69; BaTe -97; HfS2 -123.
ΔE = 2×(-97) + 1×(-123) − 2×(-113) − 1×(-69) = -22 ± 5 kcal/mol

3 Cs2Se + Nd2Te3 -> 3 Cs2Te + Nd2Se3
Formation energies (kcal/mol): Cs2Se -89.37; Nd2Te3 -198.68; Cs2Te -84.74; Nd2Se3 -254.29.
ΔE = 3×(-84.74) + 1×(-254.29) − 3×(-89.37) − 1×(-198.68) ≈ -42 ± 10 kcal/mol

3 Cs2Te + 2 LuI3 -> 6 CsI + Lu2Te3
Formation energies (kcal/mol): Cs2Te -84.7; LuI3 -133.3; CsI -83.2; Lu2Te3 -181.9.
ΔE = 6×(-83.2) + 1×(-181.9) − 3×(-84.7) − 2×(-133.3) ≈ -160 ± 12 kcal/mol

2 Li3N + 3 MgTe -> 3 Li2Te + Mg3N2
Formation energies (kcal/mol): Li3N -40.1; MgTe -49.6; Li2Te -83.1; Mg3N2 -104.6.
ΔE = 3×(-83.1) + 1×(-104.6) − 2×(-40.1) − 3×(-49.6) ≈ -125 ± 11 kcal/mol


Na3N + LaCl3 ⟶ 3 NaCl + LaN   -514 ± 30 kJ/mol
3 Rb2Te + 2 GaI3 ⟶ 6 RbI + Ga2Te3   -730 ± 50 kJ/mol
2 LiI + Ag2Se ⟶ Li2Se + 2 AgI   40 ± 20 kJ/mol
3 CaTe + Ga2O3 ⟶ 3 CaO + Ga2Te3   92 ± 30 kJ/mol


3 Cs2Te + Nd2O3 → 3 Cs2O + Nd2Te3   244 ± 10 kcal/mol
2 SrBr2 + HfCl4 → 2 SrCl2 + HfBr4   9 ± 1.8 kcal/mol
3 ZnS + Gd2Se3 → 3 ZnSe + Gd2S3   -9 ± 8 kcal/mol
2 Gd2S3 + 3 HfBr4 → 4 GdBr3 + 3 HfS2   -84 ± 13 kcal/mol
Rb2S + Cs2O → Rb2O + Cs2S   1 ± 3 kcal/mol
2 Sc2O3 + 3 ZrI4 → 4 ScI3 + 3 ZrO2   8 ± 10 kcal/mol
Ag2Te + SrS → Ag2S + SrTe   22 ± 3 kcal/mol
Al2Se3 + 2 NdN → 2 AlN + Nd2Se3   -137 ± 7 kcal/mol
3 CaF2 + 2 ScCl3 → 3 CaCl2 + 2 ScF3   -26 ± 3 kcal/mol
2 Ga2Se3 + 3 ZrI4 → 4 GaI3 + 3 ZrSe2   -2 ± 17 kcal/mol


3 Li2Se + Lu2S3 -> 3 Li2S + Lu2Se3   0.27 ± 0.4 eV
3 Cs2S + 2 LuI3 -> 6 CsI + Lu2S3   -10.55 ± 0.4 eV
3 BeBr2 + Ga2S3 -> 3 BeS + 2 GaBr3   -0.40 ± 0.3 eV
4 AgI + HfTe2 -> 2 Ag2Te + HfI4   -0.27 ± 0.3 eV